Mg6TBi (Amm2), T = Cr, Mo and W (computed, from a machine-learned potential, ±0.05 eV per atom)

| compound | a (Å) | b (Å) | c (Å) | volume per formula unit (Å³) | shortest distance from T (Å) | energy of formation (eV per formula unit) |
| --- | --- | --- | --- | --- | --- | --- |
| Mg6CrBi | 5.128 | 6.323 | 10.940 | 177.4 | 3.11 | 0.62 |
| Mg6MoBi | 5.115 | 6.063 | 10.835 | 168.0 | 3.03 | 1.62 |
| Mg6WBi | 5.113 | 6.066 | 10.773 | 167.1 | 3.03 | 2.46 |